# Relaxed crystal structures (computed, machine-learned potential, ±5 kJ/mol per atom)

LiHTeO4
Space group P2_1/m (No. 11), 14 atoms in the conventional cell
Cell: a = 4.596 Å, b = 5.919 Å, c = 4.926 Å, β = 93.13 °
Li ×2 at 0.0000 0.0000 0.0000; neighbours 6 O at 2.04–2.23 Å
Te ×2 at 0.5210 0.7500 0.5192; neighbours 6 O at 1.83–1.98 Å
H ×2 at 0.5537 0.2500 0.9559; neighbours 1 O at 1.00 Å
O ×2 at 0.7108 0.2500 0.8244; neighbours 1 H at 1.00 Å, 1 Te at 1.95 Å, 2 Li at 2.14 Å
O ×2 at 0.7374 0.7500 0.8420; neighbours 1 Te at 1.83 Å, 2 Li at 2.04 Å
O ×4 at 0.7292 0.0070 0.3629; neighbours 2 Te at 1.95–1.98 Å, 1 Li at 2.23 Å
Volume 66.9 Å³ per formula unit, formation energy -919 kJ/mol

Li3V5H16O22
Space group Pnnm (No. 58), 184 atoms in the conventional cell
Cell: a = 10.184 Å, b = 17.451 Å, c = 9.169 Å
Li ×4 at 0.5848 0.7665 0.5000; neighbours 4 O at 1.95–2.10 Å
Li ×4 at 0.2789 0.6926 0.5000; neighbours 4 O at 1.93–2.00 Å
Li ×4 at 0.1022 0.5653 0.5000; neighbours 6 O at 2.04–2.15 Å
V ×8 at 0.1635 0.8513 0.3346; neighbours 6 O at 1.59–2.31 Å
V ×4 at 0.9003 0.8578 0.5000; neighbours 6 O at 1.60–2.20 Å
V ×4 at 0.0000 0.0000 0.3219; neighbours 6 O at 1.70–2.11 Å
V ×4 at 0.7334 0.0062 0.5000; neighbours 6 O at 1.59–2.24 Å
H ×8 at 0.4379 0.8520 0.3381; neighbours 1 O at 0.97 Å
H ×8 at 0.4696 0.7747 0.2593; neighbours 1 O at 0.97 Å
H ×8 at 0.4932 0.6350 0.4167; neighbours 1 O at 0.97 Å
H ×8 at 0.1349 0.6525 0.2822; neighbours 1 O at 0.98 Å
H ×8 at 0.2610 0.6044 0.2749; neighbours 1 O at 0.98 Å
H ×8 at 0.2983 0.4678 0.4166; neighbours 1 O at 0.97 Å
H ×4 at 0.9210 0.6928 0.5000; neighbours 1 O at 0.96 Å
H ×4 at 0.8687 0.6099 0.5000; neighbours 1 O at 0.97 Å
H ×8 at 0.0610 0.4739 0.2720; neighbours 1 O at 0.97 Å
O ×4 at 0.2169 0.8009 0.5000; neighbours 2 V at 1.84 Å, 1 Li at 1.99 Å
O ×8 at 0.2960 0.9255 0.3526; neighbours 2 V at 1.83–1.88 Å
O ×8 at 0.2175 0.8007 0.2029; neighbours 1 V at 1.59 Å
O ×8 at 0.9922 0.8138 0.3534; neighbours 2 V at 1.81–1.87 Å
O ×4 at 0.0706 0.9352 0.5000; neighbours 6 V at 2.11–2.31 Å
O ×4 at 0.7636 0.8121 0.5000; neighbours 1 V at 1.60 Å, 1 Li at 1.99 Å
O ×8 at 0.8474 0.9437 0.3656; neighbours 3 V at 1.88–2.01 Å
O ×8 at 0.9284 0.0662 0.2118; neighbours 2 V at 1.70–2.05 Å
O ×4 at 0.6071 0.9523 0.5000; neighbours 1 V at 1.59 Å
O ×8 at 0.5036 0.8120 0.3286; neighbours 2 H at 0.97 Å, 1 Li at 1.95 Å
O ×4 at 0.4699 0.6667 0.5000; neighbours 2 H at 0.97 Å, 2 Li at 2.00–2.10 Å
O ×8 at 0.2052 0.6322 0.3434; neighbours 2 H at 0.98 Å, 2 Li at 1.93–2.13 Å
O ×4 at 0.2414 0.4760 0.5000; neighbours 2 H at 0.97 Å, 1 Li at 2.11 Å
O ×4 at 0.9485 0.6402 0.5000; neighbours 2 H at 0.96 Å, 1 Li at 2.04 Å
O ×4 at 0.0000 0.5000 0.3361; neighbours 2 H at 0.97 Å, 2 Li at 2.15 Å
Volume 407.4 Å³ per formula unit, formation energy -7731 kJ/mol

Li3VH16O12
Space group Pc (No. 7), 64 atoms in the conventional cell
Cell: a = 7.296 Å, b = 6.491 Å, c = 12.869 Å, β = 112.29 °
Li ×2 at 0.2524 0.6433 0.4448; neighbours 4 O at 1.89–1.97 Å
Li ×2 at 0.3870 0.1534 0.1435; neighbours 4 O at 1.88–1.99 Å
Li ×2 at 0.7354 0.0495 0.3884; neighbours 4 O at 1.93–1.95 Å
V ×2 at 0.9173 0.5485 0.2074; neighbours 4 O at 1.70–1.73 Å
H ×2 at 0.3228 0.6090 0.2887; neighbours 1 O at 0.98 Å
H ×2 at 0.5405 0.6465 0.3796; neighbours 1 O at 0.98 Å
H ×2 at 0.4840 0.5362 0.1236; neighbours 1 O at 0.99 Å
H ×2 at 0.2682 0.5275 0.1251; neighbours 1 O at 0.98 Å
H ×2 at 0.1699 0.0253 0.4685; neighbours 1 O at 0.98 Å
H ×2 at 0.3751 0.0147 0.4592; neighbours 1 O at 0.98 Å
H ×2 at 0.1640 0.9234 0.1992; neighbours 1 O at 0.98 Å
H ×2 at 0.0877 0.1493 0.1942; neighbours 1 O at 0.98 Å
H ×2 at 0.6731 0.9147 0.2000; neighbours 1 O at 0.99 Å
H ×2 at 0.7423 0.1448 0.2020; neighbours 1 O at 0.99 Å
H ×2 at 0.4843 0.6991 0.8991; neighbours 1 O at 0.97 Å
H ×2 at 0.6144 0.7666 0.0195; neighbours 1 O at 0.99 Å
H ×2 at 0.9879 0.6768 0.9121; neighbours 1 O at 0.99 Å
H ×2 at 0.0154 0.7515 0.0322; neighbours 1 O at 0.98 Å
H ×2 at 0.8156 0.7363 0.5167; neighbours 1 O at 0.99 Å
H ×2 at 0.8558 0.6839 0.4066; neighbours 1 O at 0.99 Å
O ×2 at 0.8777 0.6985 0.6593; neighbours 1 V at 1.70 Å
O ×2 at 0.6990 0.6818 0.1520; neighbours 1 V at 1.71 Å
O ×2 at 0.0993 0.6571 0.1691; neighbours 1 V at 1.73 Å
O ×2 at 0.9971 0.5501 0.3514; neighbours 1 V at 1.72 Å, 1 Li at 1.89 Å
O ×2 at 0.4167 0.5705 0.3635; neighbours 2 H at 0.98 Å, 1 Li at 1.92 Å
O ×2 at 0.3632 0.5490 0.6023; neighbours 2 H at 0.98 Å, 2 Li at 1.97–1.99 Å
O ×2 at 0.2850 0.9349 0.4840; neighbours 2 H at 0.98 Å, 2 Li at 1.95–1.98 Å
O ×2 at 0.2071 0.0670 0.2076; neighbours 2 H at 0.98 Å, 1 Li at 1.88 Å
O ×2 at 0.6547 0.0547 0.2252; neighbours 2 H at 0.99 Å, 2 Li at 1.94 Å
O ×2 at 0.5504 0.8198 0.9420; neighbours 2 H at 0.97 Å, 1 Li at 1.93 Å
O ×2 at 0.9823 0.8014 0.9550; neighbours 2 H at 0.98 Å, 1 Li at 1.93 Å
O ×2 at 0.7710 0.7650 0.4356; neighbours 2 H at 0.99 Å, 1 Li at 1.93 Å
Volume 282.0 Å³ per formula unit, formation energy -4528 kJ/mol